## Relaxed crystal structures (calculated, ±0.7 kcal/mol per atom)

Ba3Fe3TaSi2O14
Space group P321 (No. 150), 23 atoms in the conventional cell
Cell: a = 8.526 Å, c = 5.217 Å
Ba ×3 at 0.4332 0.0000 0.0000; neighbours 8 O at 2.66–3.00 Å
Ta ×1 at 0.0000 0.0000 0.0000; neighbours 6 O at 1.98 Å
Fe ×3 at 0.7482 0.0000 0.5000; neighbours 4 O at 1.86–1.90 Å
Si ×2 at 0.6667 0.3333 0.4758; neighbours 4 O at 1.59–1.64 Å
O ×2 at 0.6667 0.3333 0.7814; neighbours 1 Si at 1.59 Å, 3 Ba at 2.77 Å
O ×6 at 0.1768 0.7024 0.6491; neighbours 1 Si at 1.64 Å, 1 Fe at 1.90 Å, 2 Ba at 2.73–3.00 Å
O ×6 at 0.1165 0.9000 0.2244; neighbours 1 Fe at 1.86 Å, 1 Ta at 1.98 Å, 1 Ba at 2.66 Å
Volume 328.4 Å³ per formula unit, formation energy -1498 kcal/mol

---

BaFe2TiSi2O10
Space group P1 (No. 1), 64 atoms in the conventional cell
Cell: a = 8.567 Å, b = 8.723 Å, c = 11.801 Å, α = 106.62 °, β = 101.13 °, γ = 104.82 °
Ba: neighbours 11 to 12 O at 2.68–3.55 Å
Ti: neighbours 6 O at 1.72–2.25 Å
Fe: neighbours 5 to 6 O at 1.83–2.49 Å
Si: neighbours 4 O at 1.58–1.66 Å
O: neighbours 0 to 2 Si at 1.58–1.66 Å, 0 to 4 Ba at 2.68–3.55 Å, 0 to 3 Fe at 1.83–2.49 Å, 0 to 1 Ti at 1.72–2.25 Å
Volume 195.6 Å³ per formula unit, formation energy -1013 kcal/mol

---

Ba2SmFeO6
Space group Fm-3m (No. 225), 40 atoms in the conventional cell
Cell: a = 8.237 Å
Ba ×8 at 0.2500 0.7500 0.2500; neighbours 12 O at 2.92 Å
Sm ×4 at 0.0000 0.0000 0.0000; neighbours 6 O at 2.24 Å
Fe ×4 at 0.0000 0.5000 0.0000; neighbours 6 O at 1.87 Å
O ×24 at 0.2275 0.5000 0.0000; neighbours 1 Fe at 1.87 Å, 1 Sm at 2.24 Å, 4 Ba at 2.92 Å
Volume 139.7 Å³ per formula unit, formation energy -621 kcal/mol

---

Ba3Fe8Sn3O20
Space group Cm (No. 8), 68 atoms in the conventional cell
Cell: a = 16.173 Å, b = 12.068 Å, c = 5.300 Å, β = 108.24 °
Ba ×2 at 0.7646 0.0000 0.2853; neighbours 8 O at 2.71–3.41 Å
Ba ×2 at 0.2242 0.0000 0.7393; neighbours 9 O at 2.65–3.52 Å
Ba ×2 at 0.5003 0.0000 0.0152; neighbours 7 O at 2.60–3.24 Å
Fe ×4 at 0.3594 0.7192 0.8372; neighbours 4 O at 1.82–1.93 Å
Fe ×4 at 0.6485 0.2770 0.1700; neighbours 4 O at 1.88–2.05 Å
Fe ×4 at 0.6433 0.1353 0.6580; neighbours 4 O at 1.85–1.90 Å
Fe ×4 at 0.3556 0.8668 0.3477; neighbours 4 O at 1.82–1.94 Å
Sn ×2 at 0.0037 0.0000 0.9938; neighbours 6 O at 2.03–2.08 Å
Sn ×4 at 0.5009 0.6394 0.4955; neighbours 6 O at 1.99–2.16 Å
O ×4 at 0.5807 0.2483 0.4247; neighbours 2 Fe at 1.90–2.02 Å, 1 Sn at 1.99 Å
O ×4 at 0.4137 0.7442 0.5675; neighbours 2 Fe at 1.92 Å, 1 Sn at 2.02 Å
O ×2 at 0.9336 0.0000 0.5953; neighbours 3 Sn at 2.06–2.16 Å, 1 Ba at 2.71 Å
O ×2 at 0.0658 0.0000 0.3915; neighbours 3 Sn at 2.03–2.14 Å, 1 Ba at 2.65 Å
O ×2 at 0.6114 0.0000 0.4924; neighbours 2 Fe at 1.85 Å, 2 Ba at 2.60–3.01 Å
O ×2 at 0.4107 0.0000 0.4835; neighbours 2 Fe at 1.87 Å, 2 Ba at 2.74–3.24 Å
O ×4 at 0.7597 0.1435 0.6764; neighbours 2 Fe at 1.82–1.86 Å, 1 Ba at 2.72 Å
O ×4 at 0.2430 0.8688 0.3474; neighbours 2 Fe at 1.82–1.88 Å, 2 Ba at 2.70–3.52 Å
O ×4 at 0.3581 0.8559 0.9960; neighbours 2 Fe at 1.85–1.88 Å, 2 Ba at 2.78–2.86 Å
O ×4 at 0.6353 0.1349 0.9981; neighbours 2 Fe at 1.85–1.92 Å, 2 Ba at 2.71–2.75 Å
O ×4 at 0.4285 0.6190 0.1025; neighbours 1 Fe at 1.93 Å, 2 Sn at 2.06–2.08 Å, 1 Ba at 3.41 Å
O ×4 at 0.5751 0.3811 0.8811; neighbours 2 Sn at 2.03 Å, 1 Fe at 2.05 Å, 1 Ba at 3.09 Å
Volume 491.2 Å³ per formula unit, formation energy -1580 kcal/mol

---

BaFe4Sn2O11
Space group P6_3/mmc (No. 194), 36 atoms in the conventional cell
Cell: a = 5.964 Å, c = 13.421 Å
Ba ×2 at 0.3333 0.6667 0.2500; neighbours 12 O at 2.80–2.99 Å
Fe ×2 at 0.3333 0.6667 0.7500; neighbours 5 O at 1.90–2.19 Å
Fe ×6 at 0.5000 0.0000 0.5000; neighbours 6 O at 1.98–2.08 Å
Sn ×4 at 0.0000 0.0000 0.3604; neighbours 6 O at 1.99–2.14 Å
O ×12 at 0.1766 0.3532 0.4205; neighbours 2 Fe at 1.98 Å, 1 Sn at 1.99 Å, 1 Ba at 2.80 Å
O ×6 at 0.8510 0.7019 0.2500; neighbours 1 Fe at 1.90 Å, 2 Sn at 2.14 Å, 2 Ba at 2.99 Å
O ×4 at 0.3333 0.6667 0.9131; neighbours 4 Fe at 2.08–2.19 Å
Volume 206.7 Å³ per formula unit, formation energy -830 kcal/mol

---

BaSr4Fe5O15
Space group Cmmm (No. 65), 50 atoms in the conventional cell
Cell: a = 5.436 Å, b = 27.166 Å, c = 3.839 Å
Ba ×2 at 0.0000 0.0000 0.0000; neighbours 12 O at 2.72–2.79 Å
Sr ×4 at 0.5000 0.8990 0.0000; neighbours 12 O at 2.69–2.74 Å
Sr ×4 at 0.0000 0.7995 0.0000; neighbours 12 O at 2.65–2.72 Å
Fe ×4 at 0.5000 0.6013 0.5000; neighbours 6 O at 1.92 Å
Fe ×4 at 0.5000 0.7996 0.5000; neighbours 6 O at 1.91 Å
Fe ×2 at 0.5000 0.0000 0.5000; neighbours 6 O at 1.92–1.95 Å
O ×8 at 0.2460 0.5522 0.5000; neighbours 2 Fe at 1.92–1.95 Å, 2 Sr at 2.69 Å, 2 Ba at 2.76 Å
O ×4 at 0.2500 0.7500 0.5000; neighbours 2 Fe at 1.91 Å, 4 Sr at 2.71 Å
O ×8 at 0.7503 0.6511 0.5000; neighbours 2 Fe at 1.91 Å, 4 Sr at 2.71 Å
O ×4 at 0.5000 0.6028 0.0000; neighbours 2 Fe at 1.92 Å, 3 Sr at 2.65–2.72 Å, 1 Ba at 2.79 Å
O ×4 at 0.5000 0.7995 0.0000; neighbours 2 Fe at 1.92 Å, 4 Sr at 2.69–2.72 Å
O ×2 at 0.0000 0.5000 0.0000; neighbours 2 Fe at 1.92 Å, 2 Ba at 2.72 Å, 2 Sr at 2.74 Å
Volume 283.4 Å³ per formula unit, formation energy -1291 kcal/mol


BaSrFe4O8
Space group P1 (No. 1), 14 atoms in the conventional cell
Cell: a = 5.301 Å, b = 5.337 Å, c = 8.675 Å, α = 87.26 °, β = 89.83 °, γ = 61.10 °
Ba ×1 at 0.9947 0.0132 0.0038; neighbours 9 O at 2.65–3.53 Å
Sr ×1 at 0.0237 0.9625 0.4838; neighbours 7 O at 2.52–2.98 Å
Fe ×1 at 0.3034 0.3280 0.3098; neighbours 4 O at 1.85 Å
Fe ×1 at 0.3658 0.3376 0.6964; neighbours 4 O at 1.85–1.88 Å
Fe ×1 at 0.6441 0.6566 0.2013; neighbours 4 O at 1.86 Å
Fe ×1 at 0.7035 0.6721 0.7930; neighbours 4 O at 1.85–1.89 Å
O ×1 at 0.0846 0.3908 0.8374; neighbours 2 Fe at 1.85–1.87 Å, 2 Ba at 2.65–3.50 Å
O ×1 at 0.4389 0.6449 0.6656; neighbours 2 Fe at 1.85 Å, 1 Sr at 2.52 Å
O ×1 at 0.3208 0.9865 0.2589; neighbours 2 Fe at 1.85 Å, 1 Sr at 2.54 Å, 1 Ba at 2.77 Å
O ×1 at 0.6555 0.3214 0.2848; neighbours 2 Fe at 1.86 Å, 1 Sr at 2.56 Å, 1 Ba at 3.06 Å
O ×1 at 0.1879 0.3426 0.5123; neighbours 2 Fe at 1.85 Å, 2 Sr at 2.59–2.98 Å
O ×1 at 0.7240 0.0055 0.7320; neighbours 2 Fe at 1.88 Å, 1 Sr at 2.62 Å, 1 Ba at 2.78 Å
O ×1 at 0.9883 0.6627 0.2296; neighbours 2 Fe at 1.86 Å, 1 Ba at 2.65 Å, 1 Sr at 2.84 Å
O ×1 at 0.5646 0.6757 0.9913; neighbours 2 Fe at 1.86 Å, 3 Ba at 2.67–3.53 Å
Volume 214.5 Å³ per formula unit, formation energy -689 kcal/mol

BaSrFe4O8
Space group Cmc2_1 (No. 36), 56 atoms in the conventional cell
Cell: a = 8.112 Å, b = 18.799 Å, c = 5.361 Å
Ba ×4 at 0.0000 0.3856 0.7771; neighbours 10 O at 2.65–3.04 Å
Sr ×4 at 0.5000 0.3679 0.7431; neighbours 7 O at 2.53–2.93 Å
Fe ×8 at 0.2156 0.2904 0.2485; neighbours 4 O at 1.83–1.87 Å
Fe ×8 at 0.2310 0.4565 0.2680; neighbours 4 O at 1.86 Å
O ×8 at 0.2206 0.2949 0.5967; neighbours 2 Fe at 1.87 Å, 1 Ba at 2.65 Å, 1 Sr at 2.76 Å
O ×8 at 0.3025 0.3737 0.1094; neighbours 2 Fe at 1.87 Å, 1 Sr at 2.54 Å, 1 Ba at 3.04 Å
O ×4 at 0.5000 0.2141 0.6488; neighbours 2 Fe at 1.83 Å, 1 Ba at 2.74 Å, 1 Sr at 2.93 Å
O ×8 at 0.2914 0.4599 0.6033; neighbours 2 Fe at 1.86 Å, 1 Sr at 2.53 Å, 1 Ba at 2.90 Å
O ×4 at 0.5000 0.0462 0.7642; neighbours 2 Fe at 1.88 Å, 3 Ba at 2.91–3.03 Å
Volume 204.4 Å³ per formula unit, formation energy -697 kcal/mol

Ba4SrFe5O15
Space group Fmmm (No. 69), 200 atoms in the conventional cell
Cell: a = 7.757 Å, b = 7.876 Å, c = 39.456 Å
Ba ×16 at 0.7500 0.7500 0.8483; neighbours 12 O at 2.77–2.82 Å
Ba ×16 at 0.7500 0.7500 0.9494; neighbours 12 O at 2.77–2.81 Å
Sr ×8 at 0.7500 0.7500 0.7500; neighbours 12 O at 2.69–2.76 Å
Fe ×8 at 0.0000 0.0000 0.7976; neighbours 6 O at 1.86–2.11 Å
Fe ×8 at 0.5000 0.0000 0.7984; neighbours 6 O at 1.84–2.08 Å
Fe ×8 at 0.0000 0.0000 0.8986; neighbours 6 O at 1.84–2.09 Å
Fe ×8 at 0.5000 0.0000 0.1014; neighbours 6 O at 1.85–2.16 Å
Fe ×4 at 0.0000 0.0000 0.0000; neighbours 6 O at 1.85–2.16 Å
Fe ×4 at 0.5000 0.0000 0.0000; neighbours 6 O at 1.84–2.09 Å
O ×8 at 0.0000 0.0000 0.7482; neighbours 2 Fe at 1.84–1.95 Å, 4 Sr at 2.76 Å
O ×8 at 0.0000 0.0000 0.8511; neighbours 2 Fe at 1.88–2.11 Å, 4 Ba at 2.77 Å
O ×8 at 0.5000 0.0000 0.8450; neighbours 2 Fe at 1.84–2.11 Å, 4 Ba at 2.77 Å
O ×8 at 0.0000 0.0000 0.9453; neighbours 2 Fe at 1.84–2.16 Å, 4 Ba at 2.77 Å
O ×8 at 0.5000 0.0000 0.9533; neighbours 2 Fe at 1.84–2.16 Å, 4 Ba at 2.77 Å
O ×8 at 0.5000 0.7347 0.0000; neighbours 2 Fe at 1.85–2.09 Å, 4 Ba at 2.79 Å
O ×8 at 0.2468 0.0000 0.0000; neighbours 2 Fe at 1.91–1.96 Å, 4 Ba at 2.81 Å
O ×16 at 0.0000 0.2637 0.7029; neighbours 2 Fe at 1.86–2.08 Å, 2 Sr at 2.69 Å, 2 Ba at 2.80 Å
O ×16 at 0.2481 0.0000 0.7028; neighbours 2 Fe at 1.93–1.95 Å, 2 Sr at 2.71 Å, 2 Ba at 2.82 Å
O ×16 at 0.0000 0.2653 0.8987; neighbours 2 Fe at 1.85–2.09 Å, 4 Ba at 2.78 Å
O ×16 at 0.2516 0.0000 0.8986; neighbours 2 Fe at 1.93–1.95 Å, 4 Ba at 2.80 Å
Volume 301.3 Å³ per formula unit, formation energy -1269 kcal/mol

BaSr7Fe8O24
Space group Pm-3m (No. 221), 40 atoms in the conventional cell
Cell: a = 7.666 Å
Ba ×1 at 0.5000 0.5000 0.5000; neighbours 12 O at 2.75 Å
Sr ×3 at 0.5000 0.0000 0.5000; neighbours 12 O at 2.71 Å
Sr ×3 at 0.5000 0.0000 0.0000; neighbours 12 O at 2.67–2.71 Å
Sr ×1 at 0.0000 0.0000 0.0000; neighbours 12 O at 2.70 Å
Fe ×8 at 0.2488 0.7512 0.2488; neighbours 6 O at 1.91–1.93 Å
O ×12 at 0.5000 0.7537 0.2463; neighbours 2 Fe at 1.93 Å, 3 Sr at 2.67–2.71 Å, 1 Ba at 2.75 Å
O ×12 at 0.0000 0.7511 0.2489; neighbours 2 Fe at 1.91 Å, 4 Sr at 2.70–2.72 Å
Volume 450.6 Å³ per formula unit, formation energy -2070 kcal/mol
Same arrangement of atoms: Sr7CaTi8O24

BaSr4Fe5O15
Space group P4/mmm (No. 123), 25 atoms in the conventional cell
Cell: a = 3.842 Å, c = 19.207 Å
Ba ×1 at 0.0000 0.0000 0.0000; neighbours 12 O at 2.72–2.79 Å
Sr ×2 at 0.0000 0.0000 0.2031; neighbours 12 O at 2.68–2.72 Å
Sr ×2 at 0.0000 0.0000 0.4011; neighbours 12 O at 2.69–2.72 Å
Fe ×1 at 0.5000 0.5000 0.5000; neighbours 6 O at 1.90–1.92 Å
Fe ×2 at 0.5000 0.5000 0.8967; neighbours 6 O at 1.92–1.98 Å
Fe ×2 at 0.5000 0.5000 0.3019; neighbours 6 O at 1.87–1.92 Å
O ×1 at 0.5000 0.5000 0.0000; neighbours 2 Fe at 1.98 Å, 4 Ba at 2.72 Å
O ×2 at 0.5000 0.5000 0.2043; neighbours 2 Fe at 1.87–1.94 Å, 4 Sr at 2.72 Å
O ×2 at 0.5000 0.5000 0.4011; neighbours 2 Fe at 1.90 Å, 4 Sr at 2.72 Å
O ×2 at 0.5000 0.0000 0.5000; neighbours 2 Fe at 1.92 Å, 4 Sr at 2.70 Å
O ×4 at 0.5000 0.0000 0.8943; neighbours 2 Fe at 1.92 Å, 2 Sr at 2.68 Å, 2 Ba at 2.79 Å
O ×4 at 0.5000 0.0000 0.3027; neighbours 2 Fe at 1.92 Å, 4 Sr at 2.69 Å
Volume 283.5 Å³ per formula unit, formation energy -1291 kcal/mol

Ba4FeTa10O30
Space group Imm2 (No. 44), 90 atoms in the conventional cell
Cell: a = 7.769 Å, b = 10.164 Å, c = 15.158 Å
Ba ×2 at 0.0000 0.5000 0.2522; neighbours 13 O at 2.73–3.49 Å
Ba ×2 at 0.5000 0.5000 0.2418; neighbours 15 O at 2.66–3.38 Å
Ba ×2 at 0.5000 0.5000 0.8331; neighbours 15 O at 2.79–3.62 Å
Ba ×2 at 0.0000 0.5000 0.8467; neighbours 15 O at 2.66–3.46 Å
Ta ×8 at 0.7487 0.1865 0.1713; neighbours 6 O at 1.89–2.09 Å
Ta ×8 at 0.2497 0.1834 0.9190; neighbours 6 O at 1.91–2.10 Å
Ta ×4 at 0.7513 0.5000 0.0417; neighbours 6 O at 1.95–1.98 Å
Fe ×2 at 0.5000 0.5000 0.5645; neighbours 6 O at 2.16–2.19 Å
O ×4 at 0.0000 0.1989 0.8956; neighbours 2 Ta at 1.98 Å, 2 Ba at 3.09–3.15 Å
O ×4 at 0.5000 0.1641 0.9124; neighbours 2 Ta at 1.96 Å, 2 Ba at 2.95–3.62 Å
O ×8 at 0.2707 0.3704 0.9451; neighbours 2 Ta at 1.95–1.98 Å, 2 Ba at 2.79–2.90 Å
O ×8 at 0.7851 0.1349 0.0393; neighbours 2 Ta at 1.91–2.09 Å, 1 Fe at 2.19 Å
O ×8 at 0.2682 0.2524 0.7886; neighbours 2 Ta at 1.89–2.10 Å, 4 Ba at 3.17–3.38 Å
O ×4 at 0.7343 0.5000 0.3697; neighbours 2 Ta at 2.01 Å, 2 Ba at 2.66–2.73 Å
O ×8 at 0.7790 0.3698 0.1350; neighbours 2 Ta at 1.95 Å, 2 Ba at 2.80–3.01 Å
O ×4 at 0.7840 0.5000 0.7093; neighbours 2 Ta at 2.00 Å, 2 Ba at 2.67–2.90 Å
O ×4 at 0.5000 0.2051 0.1643; neighbours 2 Ta at 1.94 Å, 2 Ba at 3.22–3.46 Å
O ×4 at 0.5000 0.6409 0.6716; neighbours 2 Ta at 2.01 Å, 1 Fe at 2.16 Å, 1 Ba at 2.84 Å
O ×2 at 0.0000 0.5000 0.0222; neighbours 2 Ta at 1.95 Å, 2 Ba at 2.66–3.49 Å
O ×2 at 0.5000 0.5000 0.0599; neighbours 2 Ta at 1.97 Å, 2 Ba at 2.76–3.44 Å
Volume 598.5 Å³ per formula unit, formation energy -3290 kcal/mol